# Relaxed crystal structures (computed, from a machine-learned potential, ±5 kJ/mol per atom)

LiAg2Tl
Space group I4/mmm (No. 139), 8 atoms in the conventional cell
Cell: a = 4.150 Å, c = 8.336 Å
Li ×2 at 0.5000 0.5000 0.0000
Tl ×2 at 0.5000 0.5000 0.5000
Ag ×4 at 0.0000 0.5000 0.2500
Volume 71.8 Å³ per formula unit, formation energy -41 kJ/mol
Same arrangement of atoms: Co2NiGa, Co2NiAl, Pd2CuAu

LiY2Ag
Space group Fm-3m (No. 225), 16 atoms in the conventional cell
Cell: a = 7.269 Å
Li ×4 at 0.0000 0.0000 0.0000
Y ×8 at 0.7500 0.7500 0.7500
Ag ×4 at 0.5000 0.0000 0.0000
Volume 96.0 Å³ per formula unit, formation energy -34 kJ/mol
Same arrangement of atoms: Tm2OsHg, Ba2ZnCd, Rb2AuHg, Ba2MgIn

Li2AgZn
Space group I4/mmm (No. 139), 8 atoms in the conventional cell
Cell: a = 3.977 Å, c = 7.729 Å
Li ×4 at 0.5000 0.0000 0.7500
Zn ×2 at 0.0000 0.0000 0.0000
Ag ×2 at 0.0000 0.0000 0.5000
Volume 61.1 Å³ per formula unit, formation energy -50 kJ/mol
Same arrangement of atoms: Li2PtPb, Li2GaSn

LiAg2Zn
Space group Fm-3m (No. 225), 16 atoms in the conventional cell
Cell: a = 6.240 Å
Li ×4 at 0.0000 0.5000 0.0000
Zn ×4 at 0.0000 0.0000 0.0000
Ag ×8 at 0.7500 0.7500 0.2500
Volume 60.8 Å³ per formula unit, formation energy -62 kJ/mol
Same arrangement of atoms: Zr2ReIr, NiCu2Sn, Er2OsPd, MgSc2In

# Relaxed crystal structures (±0.05 eV per atom)

### LuAg3
Space group Fm-3m (No. 225), 16 atoms in the conventional cell
Cell: a = 6.731 Å
Lu ×4 at 0.5000 0.0000 0.0000; neighbours 14 Ag at 2.91–3.37 Å
Ag ×8 at 0.7500 0.7500 0.7500; neighbours 4 Lu at 2.91 Å, 10 Ag at 2.91–3.37 Å
Ag ×4 at 0.0000 0.0000 0.0000; neighbours 8 Ag at 2.91 Å, 6 Lu at 3.37 Å
Volume 76.2 Å³ per formula unit, formation energy -0.67 eV per formula unit
Same arrangement of atoms: LiCu3, MgMo3, Rb3Th, Ni3Al

### LuAg4
Space group I4/m (No. 87), 10 atoms in the conventional cell
Cell: a = 6.651 Å, c = 4.118 Å
Lu ×2 at 0.0000 0.0000 0.0000; neighbours 12 Ag at 2.96–2.98 Å, 2 Lu at 4.12 Å
Ag ×8 at 0.3043 0.9027 0.5000; neighbours 9 Ag at 2.91–3.01 Å, 3 Lu at 2.96–2.98 Å
Volume 91.1 Å³ per formula unit, formation energy -0.97 eV per formula unit
Same arrangement of atoms: LuAu4, TiAu4, WNi4, MoNi4